Crystal structures (computed, ±3 kJ/mol per atom)

### Na2Ga2Ta6Si7S5O48
Space group P1 (No. 1), 210 atoms in the conventional cell
Cell: a = 8.688 Å, b = 15.015 Å, c = 22.232 Å, α = 89.95 °, β = 89.92 °, γ = 89.93 °
Na: neighbours 4 to 7 O at 2.23–3.03 Å
Ta: neighbours 6 O at 1.83–2.21 Å
Ga: neighbours 4 to 6 O at 1.78–2.32 Å
Si: neighbours 4 O at 1.57–1.67 Å
S: neighbours 4 O at 1.43–1.52 Å
O: neighbours 0 to 1 Si at 1.57–1.67 Å, 0 to 1 Ga at 1.78–2.32 Å, 0 to 1 Na at 2.23–3.03 Å, 0 to 1 Ta at 1.83–2.21 Å, 0 to 1 S at 1.43–1.52 Å
Volume 966.7 Å³ per formula unit, formation energy -17112 kJ/mol

### Na6Ga5Ta3Si6S6O48
Space group P1 (No. 1), 222 atoms in the conventional cell
Cell: a = 8.585 Å, b = 14.995 Å, c = 21.933 Å, α = 89.34 °, β = 89.34 °, γ = 89.37 °
Na: neighbours 5 to 8 O at 2.19–3.04 Å
Ta: neighbours 6 O at 1.81–2.19 Å
Ga: neighbours 4 to 6 O at 1.78–2.34 Å
Si: neighbours 4 O at 1.56–1.69 Å
S: neighbours 4 O at 1.42–1.53 Å
O: neighbours 0 to 1 Si at 1.56–1.69 Å, 0 to 1 Ga at 1.78–2.34 Å, 0 to 3 Na at 2.19–3.04 Å, 0 to 1 S at 1.42–1.53 Å, 0 to 1 Ta at 1.81–2.19 Å
Volume 940.9 Å³ per formula unit, formation energy -16710 kJ/mol

### Na2GaTa3Si4S2O24
Space group P1 (No. 1), 108 atoms in the conventional cell
Cell: a = 8.665 Å, b = 8.700 Å, c = 22.209 Å, α = 89.64 °, β = 88.84 °, γ = 60.26 °
Na: neighbours 5 to 6 O at 2.23–2.75 Å
Ta: neighbours 6 O at 1.82–2.25 Å
Ga: neighbours 5 to 6 O at 1.81–2.30 Å
Si: neighbours 4 O at 1.56–1.67 Å
S: neighbours 4 O at 1.43–1.51 Å
O: neighbours 0 to 1 Si at 1.56–1.67 Å, 0 to 1 Ta at 1.82–2.25 Å, 0 to 1 S at 1.43–1.51 Å, 0 to 1 Ga at 1.81–2.30 Å, 0 to 1 Na at 2.23–2.75 Å
Volume 484.4 Å³ per formula unit, formation energy -9117 kJ/mol

### Na2Ga6Ta2Si3S9O48
Space group P1 (No. 1), 210 atoms in the conventional cell
Cell: a = 8.413 Å, b = 14.545 Å, c = 21.744 Å, α = 90.20 °, β = 90.20 °, γ = 90.13 °
Na: neighbours 6 O at 2.23–2.77 Å
Ta: neighbours 6 O at 1.80–2.14 Å
Ga: neighbours 5 to 6 O at 1.77–2.31 Å
Si: neighbours 4 O at 1.56–1.70 Å
S: neighbours 4 O at 1.44–1.54 Å
O: neighbours 0 to 1 S at 1.44–1.54 Å, 0 to 1 Ga at 1.77–2.31 Å, 0 to 1 Ta at 1.80–2.14 Å, 0 to 1 Si at 1.56–1.70 Å, 0 to 1 Na at 2.23–2.77 Å
Volume 886.9 Å³ per formula unit, formation energy -13896 kJ/mol

### Na4Ga3TaSi3S3O24
Space group P1 (No. 1), 114 atoms in the conventional cell
Cell: a = 8.648 Å, b = 8.759 Å, c = 22.852 Å, α = 95.36 °, β = 90.86 °, γ = 119.24 °
Na: neighbours 4 to 8 O at 2.18–3.05 Å
Ta: neighbours 6 O at 1.84–2.17 Å
Ga: neighbours 4 to 6 O at 1.77–2.33 Å
Si: neighbours 4 O at 1.56–1.66 Å
S: neighbours 4 O at 1.43–1.53 Å
O: neighbours 0 to 1 Si at 1.56–1.66 Å, 0 to 1 Ga at 1.77–2.33 Å, 0 to 3 Na at 2.18–3.05 Å, 0 to 1 S at 1.43–1.53 Å, 0 to 1 Ta at 1.84–2.17 Å
Volume 500.1 Å³ per formula unit, formation energy -8498 kJ/mol

### Na10Ga4Ta4Si9S3O48
Space group P1 (No. 1), 234 atoms in the conventional cell
Cell: a = 8.746 Å, b = 15.165 Å, c = 21.994 Å, α = 90.54 °, β = 90.04 °, γ = 90.06 °
Na: neighbours 5 to 8 O at 2.20–3.01 Å
Ta: neighbours 6 O at 1.85–2.21 Å
Ga: neighbours 5 to 6 O at 1.83–2.29 Å
Si: neighbours 4 O at 1.57–1.68 Å
S: neighbours 4 O at 1.43–1.50 Å
O: neighbours 0 to 1 S at 1.43–1.50 Å, 0 to 1 Ga at 1.83–2.29 Å, 0 to 1 Si at 1.57–1.68 Å, 0 to 3 Na at 2.20–3.01 Å, 0 to 1 Ta at 1.85–2.21 Å
Volume 972.3 Å³ per formula unit, formation energy -19474 kJ/mol